## TiPt3 polymorphs (calculated, ±7 meV/atom)

1) P6_3/mmc, 59.1 Å³ per formula unit, relative energy 17 meV/atom
   Ti: 12 Pt at 2.75 Å, 6 Ti at 3.90 Å
   Pt: 4 Ti at 2.75 Å, 8 Pt at 2.75 Å
2) Pm-3m, 59.1 Å³ per formula unit, relative energy 2 meV/atom
   Ti: 12 Pt at 2.75 Å, 6 Ti at 3.90 Å
   Pt: 4 Ti at 2.75 Å, 8 Pt at 2.75 Å
3) P6_3/mmc, 59.1 Å³ per formula unit, relative energy 2 meV/atom
   Ti: 12 Pt at 2.75 Å, 6 Ti at 3.90 Å
   Ti: 12 Pt at 2.75 Å, 6 Ti at 3.90 Å
   Pt: 8 Pt at 2.75 Å, 4 Ti at 2.75 Å
   Pt: 8 Pt at 2.75 Å, 4 Ti at 2.75 Å
4) P-3m1, 59.1 Å³ per formula unit, relative energy 0 meV/atom
   Ti: 12 Pt at 2.70–2.82 Å, 6 Ti at 3.85–3.95 Å
   Ti: 12 Pt at 2.75 Å, 6 Ti at 3.85–3.90 Å
   Ti: 12 Pt at 2.74–2.76 Å, 6 Ti at 3.87–3.95 Å
   Ti: 12 Pt at 2.75 Å, 6 Ti at 3.90 Å
   Pt: 4 Ti at 2.74–2.82 Å, 8 Pt at 2.75 Å
   Pt: 4 Ti at 2.70–2.76 Å, 8 Pt at 2.75–2.76 Å
   Pt: 8 Pt at 2.75–2.76 Å, 4 Ti at 2.76 Å
   Pt: 8 Pt at 2.75 Å, 4 Ti at 2.75 Å

* * *

## TiPt polymorphs (±1.3 kJ/mol)

a) Pm-3m, 31.2 Å³ per formula unit, energy above the lowest 30.5 kJ/mol; a = 3.150 Å
   Ti (0.000, 0.000, 0.000): 8 Pt at 2.73 Å, 6 Ti at 3.15 Å
   Pt (0.500, 0.500, 0.500): 8 Ti at 2.73 Å, 6 Pt at 3.15 Å
b) Pmma, 30.5 Å³ per formula unit, energy above the lowest 0.0 kJ/mol; a = 4.577 Å, b = 2.750 Å, c = 4.841 Å
   Ti (0.250, 0.500, 0.697): 8 Pt at 2.73–2.83 Å, 6 Ti at 2.75–3.72 Å
   Pt (0.250, 0.000, 0.186): 8 Ti at 2.73–2.83 Å, 4 Pt at 2.75–2.91 Å

* * *

## Crystal structure (±5 kJ/mol per atom)

### Li2PtTl
Space group Fm-3m (No. 225), 16 atoms in the conventional cell
Cell: a = 6.163 Å
Li ×8 at 0.7500 0.2500 0.7500; neighbours 4 Pt at 2.67 Å, 4 Tl at 2.67 Å, 6 Li at 3.08 Å
Tl ×4 at 0.0000 0.0000 0.0000; neighbours 8 Li at 2.67 Å, 6 Pt at 3.08 Å
Pt ×4 at 0.0000 0.5000 0.0000; neighbours 8 Li at 2.67 Å, 6 Tl at 3.08 Å
Volume 58.5 Å³ per formula unit, formation energy -142 kJ/mol
Same arrangement of atoms: Y2RuPd, Zr2ReRh, TiV2Os, TiNi2Al